Relaxed crystal structures (computed, from a machine-learned potential, ±0.7 kcal/mol per atom)

PdBi2Se4O12
Space group P2_1/c (No. 14), 38 atoms in the conventional cell
Cell: a = 10.696 Å, b = 7.148 Å, c = 8.099 Å, β = 109.64 °
Bi ×4 at 0.4064 0.3793 0.2537
Pd ×2 at 0.0000 0.5000 0.0000
Se ×4 at 0.6867 0.3264 0.1375
Se ×4 at 0.8648 0.6685 0.6129
O ×4 at 0.8430 0.5968 0.8053
O ×4 at 0.6767 0.3818 0.9305
O ×4 at 0.5739 0.1445 0.0824
O ×4 at 0.9352 0.8807 0.6806
O ×4 at 0.5933 0.4879 0.1942
O ×4 at 0.7028 0.7159 0.5182
Volume 291.6 Å³ per formula unit, formation energy -431 kcal/mol

PrBi2O6
Space group P1 (No. 1), 18 atoms in the conventional cell
Cell: a = 5.601 Å, b = 6.022 Å, c = 8.192 Å, α = 90.41 °, β = 90.33 °, γ = 90.53 °
Pr ×1 at 0.9822 0.3400 0.0042
Pr ×1 at 0.4717 0.6626 0.4971
Bi ×1 at 0.9894 0.7713 0.7549
Bi ×1 at 0.9874 0.7835 0.2496
Bi ×1 at 0.4972 0.2317 0.2494
Bi ×1 at 0.4941 0.2333 0.7481
O ×1 at 0.8741 0.7762 0.5195
O ×1 at 0.8127 0.0691 0.8129
O ×1 at 0.8103 0.0816 0.1803
O ×1 at 0.7032 0.5180 0.2160
O ×1 at 0.7165 0.5211 0.8009
O ×1 at 0.5845 0.2849 0.5050
O ×1 at 0.3782 0.2186 0.9911
O ×1 at 0.3144 0.9357 0.6869
O ×1 at 0.3497 0.9315 0.3075
O ×1 at 0.2206 0.4720 0.7055
O ×1 at 0.2149 0.4419 0.2787
O ×1 at 0.0779 0.7270 0.9924
Volume 138.1 Å³ per formula unit, formation energy -330 kcal/mol